K8MgSi8O24 polymorphs (computed, ±7 meV/atom)

1) P1, 636.1 Å³ per formula unit, energy above the lowest 0 meV/atom
   K: 7 to 9 O at 2.56–3.52 Å
   Mg: 4 O at 1.91–2.00 Å
   Si: 4 O at 1.57–1.71 Å
   O: 1 to 2 Si at 1.57–1.71 Å, 1 to 4 K at 2.56–3.52 Å, 0 to 1 O at 1.48 Å, 0 to 1 Mg at 1.91–2.00 Å
2) P1, 667.0 Å³ per formula unit, energy above the lowest 56 meV/atom
   K: 7 to 9 O at 2.56–3.55 Å
   Mg: 4 O at 1.90–2.02 Å
   Si: 4 O at 1.58–1.68 Å
   O: 1 to 2 Si at 1.58–1.68 Å, 0 to 1 Mg at 1.90–2.02 Å, 1 to 4 K at 2.56–3.55 Å
3) P1, 618.3 Å³ per formula unit, energy above the lowest 49 meV/atom
   K: 7 to 9 O at 2.47–3.49 Å
   Mg: 4 O at 1.95–2.01 Å
   Si: 4 O at 1.57–1.70 Å
   O: 1 to 2 Si at 1.57–1.70 Å, 2 to 4 K at 2.47–3.49 Å, 0 to 1 Mg at 1.95–2.01 Å


KAgCl3 polymorphs (±0.8 kcal/mol)

1) P-1, 126.7 Å³ per formula unit, energy above the lowest 0.0 kcal/mol
   K: 11 Cl at 3.15–3.99 Å
   Ag: 6 Cl at 2.38–2.82 Å
   Ag: 6 Cl at 2.38–2.81 Å
   Cl: 2 Ag at 2.38–2.81 Å, 4 K at 3.16–3.99 Å
   Cl: 2 Ag at 2.38–2.82 Å, 4 K at 3.15–3.96 Å
   Cl: 2 Ag at 2.47 Å, 3 K at 3.31–3.45 Å

2) P4mm, 124.5 Å³ per formula unit, energy above the lowest 1.1 kcal/mol
   K: 12 Cl at 3.52–3.54 Å
   Ag: 6 Cl at 2.50 Å
   Cl: 2 Ag at 2.50 Å, 4 K at 3.52–3.54 Å
   Cl: 2 Ag at 2.50 Å, 4 K at 3.53 Å

3) Pm-3m, 124.5 Å³ per formula unit, energy above the lowest 1.1 kcal/mol
   K: 12 Cl at 3.53 Å
   Ag: 6 Cl at 2.50 Å
   Cl: 2 Ag at 2.50 Å, 4 K at 3.53 Å


KAgTeS3 polymorphs (±0.9 kcal/mol)

1) P2_1/c, 155.1 Å³ per formula unit, relative energy 0.7 kcal/mol; a = 6.145 Å, b = 16.246 Å, c = 8.178 Å, β = 130.6 °
   K (0.245, 0.603, 0.227): 7 S at 3.15–3.51 Å
   Ag (0.716, 0.759, 0.199): 4 S at 2.54–2.66 Å
   Te (0.239, 0.914, 0.220): 3 S at 2.34 Å
   S (0.209, 0.785, 0.076): 1 Te at 2.34 Å, 2 Ag at 2.61–2.66 Å, 2 K at 3.16–3.51 Å
   S (0.630, 0.608, 0.086): 1 Te at 2.35 Å, 1 Ag at 2.55 Å, 2 K at 3.15–3.24 Å
   S (0.155, 0.408, 0.293): 1 Te at 2.36 Å, 1 Ag at 2.54 Å, 3 K at 3.20–3.31 Å
2) P2_1/c, 155.6 Å³ per formula unit, relative energy 0.0 kcal/mol; a = 7.265 Å, b = 10.593 Å, c = 8.428 Å, β = 106.4 °
   K (0.481, 0.249, 0.118): 8 S at 3.18–3.61 Å
   Ag (0.916, 0.253, 0.481): 4 S at 2.55–2.64 Å
   Te (0.911, 0.508, 0.227): 3 S at 2.35–2.38 Å
   S (0.725, 0.049, 0.460): 1 Te at 2.35 Å, 1 Ag at 2.55 Å, 3 K at 3.29–3.61 Å
   S (0.860, 0.729, 0.215): 1 Te at 2.38 Å, 2 Ag at 2.63 Å, 2 K at 3.18 Å
   S (0.712, 0.452, 0.396): 1 Te at 2.37 Å, 1 Ag at 2.56 Å, 3 K at 3.27–3.56 Å


KAl11O17 polymorphs (±4 kcal/mol)

A) R3m, 305.9 Å³ per formula unit, relative energy 4.9 kcal/mol
   K: 7 O at 2.62–3.22 Å
   Al: 4 to 6 O at 1.70–2.03 Å
   O: 2 to 4 Al at 1.70–2.03 Å, 0 to 3 K at 2.62–3.22 Å

B) Cm, 305.8 Å³ per formula unit, relative energy 4.9 kcal/mol
   K: 7 O at 2.62–3.23 Å
   Al: 4 to 6 O at 1.70–2.03 Å
   O: 2 to 4 Al at 1.70–2.03 Å, 0 to 3 K at 2.62–3.23 Å

C) P6_3/mmc, 305.1 Å³ per formula unit, relative energy 0.0 kcal/mol
   K: 9 O at 2.87–3.22 Å
   Al: 4 to 6 O at 1.69–2.02 Å
   O: 2 to 4 Al at 1.69–2.02 Å, 0 to 3 K at 2.87–3.22 Å


KAl2H5P2O11 polymorphs (±7 meV/atom)

A) P2_12_12_1, 213.6 Å³ per formula unit, energy above the lowest 5 meV/atom; a = 9.157 Å, b = 9.604 Å, c = 9.717 Å
   K: 10 O at 2.75–3.25 Å
   Al: 5 to 6 O at 1.78–1.97 Å
   P: 4 O at 1.52–1.56 Å
   H: 1 O at 0.97–0.99 Å
   O: 0 to 1 P at 1.52–1.56 Å, 0 to 2 Al at 1.78–1.97 Å, 0 to 2 K at 2.75–3.25 Å, 0 to 2 H at 0.97–0.99 Å
B) P2_1/c, 204.4 Å³ per formula unit, energy above the lowest 0 meV/atom; a = 9.450 Å, b = 9.391 Å, c = 11.752 Å, β = 128.4 °
   K: 10 O at 2.72–3.47 Å
   Al: 6 O at 1.82–2.18 Å
   P: 4 O at 1.51–1.55 Å
   H: 1 O at 0.97 Å
   O: 0 to 1 P at 1.51–1.55 Å, 0 to 3 Al at 1.82–2.18 Å, 0 to 2 K at 2.72–3.47 Å, 0 to 2 H at 0.97 Å


KAl3H2Si3O12 polymorphs (±3 kcal/mol)

A) Cc, 230.6 Å³ per formula unit, relative energy 3.0 kcal/mol
   K: 11 O at 2.67–3.39 Å
   Al: 4 to 6 O at 1.73–2.01 Å
   Si: 4 O at 1.59–1.66 Å
   H: 1 O at 0.96 Å
   O: 0 to 3 Al at 1.73–2.01 Å, 0 to 2 Si at 1.59–1.66 Å, 0 to 1 H at 0.96 Å, 0 to 2 K at 2.67–3.39 Å

B) P2/c, 230.9 Å³ per formula unit, relative energy 0.0 kcal/mol
   K: 10 O at 2.68–3.36 Å
   Al: 4 to 6 O at 1.72–1.97 Å
   Si: 4 O at 1.59–1.64 Å
   H: 1 O at 0.96 Å
   O: 0 to 2 Si at 1.59–1.64 Å, 0 to 3 Al at 1.72–1.97 Å, 0 to 1 H at 0.96 Å, 0 to 2 K at 2.68–3.36 Å